LiV2C4O12 polymorphs (calculated, ±7 meV/atom)

1) P-1, 211.0 Å³ per formula unit, energy above the lowest 40 meV/atom
   Li: 4 O at 1.90–2.03 Å
   V: 7 O at 1.89–2.10 Å
   C: 3 O at 1.24–1.31 Å
   O: 1 C at 1.24–1.31 Å, 1 to 2 V at 1.89–2.10 Å, 0 to 1 Li at 1.90–2.03 Å

2) C2, 224.9 Å³ per formula unit, energy above the lowest 34 meV/atom
   Li: 5 O at 1.88–2.44 Å
   V: 6 O at 1.77–2.07 Å
   C: 3 O at 1.24–1.32 Å
   O: 1 C at 1.24–1.32 Å, 0 to 1 Li at 1.88–2.44 Å, 1 V at 1.77–2.07 Å

3) Pc, 201.3 Å³ per formula unit, energy above the lowest 59 meV/atom
   Li: 5 O at 1.89–2.44 Å
   V: 6 to 7 O at 1.82–2.12 Å
   C: 3 O at 1.20–1.34 Å
   O: 1 C at 1.20–1.34 Å, 0 to 2 V at 1.82–2.12 Å, 0 to 1 Li at 1.89–2.44 Å

4) C2, 196.2 Å³ per formula unit, energy above the lowest 15 meV/atom
   Li: 6 O at 2.20–2.30 Å
   V: 6 O at 1.83–2.02 Å
   C: 3 O at 1.25–1.32 Å
   O: 1 C at 1.25–1.32 Å, 1 V at 1.83–2.02 Å, 0 to 1 Li at 2.20–2.30 Å

5) P-1, 182.9 Å³ per formula unit, energy above the lowest 0 meV/atom
   Li: 6 O at 2.16–2.21 Å
   V: 6 O at 1.86–2.05 Å
   C: 3 O at 1.26–1.30 Å
   O: 1 C at 1.26–1.30 Å, 1 V at 1.86–2.05 Å, 0 to 1 Li at 2.16–2.21 Å

6) P1, 230.8 Å³ per formula unit, energy above the lowest 74 meV/atom
   Li: 4 O at 1.92–2.04 Å
   V: 6 O at 1.88–2.14 Å, 1 to 2 C at 2.35–2.41 Å
   C: 3 O at 1.25–1.32 Å, 0 to 1 V at 2.35–2.41 Å
   O: 1 C at 1.25–1.32 Å, 1 V at 1.88–2.14 Å, 0 to 1 Li at 1.92–2.04 Å

7) Cc, 189.8 Å³ per formula unit, energy above the lowest 11 meV/atom
   Li: 6 O at 2.04–2.40 Å
   V: 6 O at 1.82–2.06 Å
   C: 3 O at 1.24–1.31 Å
   O: 1 C at 1.24–1.31 Å, 1 V at 1.82–2.06 Å, 0 to 1 Li at 2.04–2.40 Å

LiV2O3F3 polymorphs

a) P1, 97.8 Å³ per formula unit, energy above the lowest 0 meV/atom; a = 5.015 Å, b = 5.027 Å, c = 13.370 Å, α = 89.7 °, β = 89.4 °, γ = 60.5 °
   Li: 3 F at 1.90–2.21 Å, 3 O at 1.90–2.30 Å
   V: 3 O at 1.63–2.21 Å, 3 F at 1.93–2.14 Å
   O: 2 V at 1.63–2.21 Å, 1 Li at 1.90–2.30 Å
   F: 2 V at 1.93–2.14 Å, 1 Li at 1.90–2.21 Å

b) P1, 97.3 Å³ per formula unit, energy above the lowest 1 meV/atom; a = 4.996 Å, b = 5.045 Å, c = 13.297 Å, α = 90.1 °, β = 90.2 °, γ = 119.5 °
   Li: 3 O at 1.90–2.38 Å, 3 F at 1.90–2.31 Å
   V: 3 O at 1.63–2.23 Å, 3 F at 1.92–2.12 Å
   O: 2 V at 1.63–2.23 Å, 1 Li at 1.90–2.38 Å
   F: 1 Li at 1.90–2.31 Å, 2 V at 1.92–2.12 Å

c) P1, 96.3 Å³ per formula unit, energy above the lowest 19 meV/atom; a = 4.933 Å, b = 5.025 Å, c = 5.155 Å, α = 92.4 °, β = 115.4 °, γ = 118.6 °
   Li: 3 F at 1.91–2.28 Å, 3 O at 1.99–2.27 Å
   V: 3 O at 1.64–2.00 Å, 3 F at 1.93–2.13 Å
   O: 2 V at 1.64–2.00 Å, 1 Li at 1.99–2.27 Å
   F: 1 Li at 1.91–2.28 Å, 2 V at 1.93–2.13 Å

d) P1, 97.3 Å³ per formula unit, energy above the lowest 20 meV/atom; a = 9.932 Å, b = 10.053 Å, c = 10.482 Å, α = 92.8 °, β = 116.5 °, γ = 118.3 °
   Li: 2 to 3 F at 1.86–2.28 Å, 1 to 3 O at 1.90–2.41 Å
   V: 3 O at 1.63–2.14 Å, 3 F at 1.88–2.48 Å
   O: 2 V at 1.63–2.14 Å, 0 to 2 Li at 1.90–2.41 Å
   F: 2 V at 1.88–2.48 Å, 0 to 2 Li at 1.86–2.28 Å

e) P1, 96.5 Å³ per formula unit, energy above the lowest 21 meV/atom; a = 4.964 Å, b = 5.008 Å, c = 13.293 Å, α = 87.8 °, β = 87.2 °, γ = 61.3 °
   Li: 3 F at 1.89–2.28 Å, 3 O at 1.91–2.43 Å
   V: 3 O at 1.65–2.07 Å, 3 F at 1.94–2.14 Å
   O: 2 V at 1.65–2.07 Å, 1 Li at 1.91–2.43 Å
   F: 2 V at 1.94–2.14 Å, 1 Li at 1.89–2.28 Å

f) P1, 97.1 Å³ per formula unit, energy above the lowest 11 meV/atom; a = 4.988 Å, b = 5.013 Å, c = 13.254 Å, α = 89.6 °, β = 88.5 °, γ = 61.6 °
   Li: 1 to 3 O at 1.91–2.20 Å, 2 to 3 F at 1.91–2.18 Å
   V: 3 O at 1.65–2.02 Å, 3 F at 1.90–2.21 Å
   O: 2 V at 1.65–2.02 Å, 0 to 2 Li at 1.91–2.20 Å
   F: 0 to 2 Li at 1.91–2.18 Å, 2 V at 1.90–2.21 Å

g) P1, 97.1 Å³ per formula unit, energy above the lowest 3 meV/atom; a = 4.986 Å, b = 5.039 Å, c = 13.332 Å, α = 89.8 °, β = 89.5 °, γ = 60.4 °
   Li: 3 F at 1.90–2.20 Å, 3 O at 1.98–2.35 Å
   V: 3 O at 1.63–2.19 Å, 3 F at 1.92–2.11 Å
   O: 2 V at 1.63–2.19 Å, 1 Li at 1.98–2.35 Å
   F: 1 Li at 1.90–2.20 Å, 2 V at 1.92–2.11 Å